# Mixtures of solids and their lowest-energy products at 0 K (computed)

ErF3 + VF5: no products of lower energy found
SnCl2 + PbCl4 → PbCl2 + SnCl4   -2.34 ± 0.06 eV
DyF3 + Xe: no products of lower energy found
HgBr2 + Pb → Hg + PbBr2   -1.06 ± 0.08 eV

---

EuF2 + Be: no products of lower energy found

ScBr3 + BaBr2: no products of lower energy found

TiTe2 + Na2Te: no products of lower energy found

BiI3 + Tc: no products of lower energy found

BaCl2 + YbCl3: no products of lower energy found

HfCl4 + Fe: no products of lower energy found

As2O5 + SrO ⟶ SrAs2O6
Formation energies (kcal/mol): As2O5 -218; SrO -142; SrAs2O6 -432.
ΔE = 1×(-432) − 1×(-218) − 1×(-142) = -72 ± 3 kcal/mol

RbBr + K: no products of lower energy found

PdTe2 + BaTe: no products of lower energy found

As2S3 + MgS: no products of lower energy found

---

SbCl5 + EuCl3: no products of lower energy found
CdTe + PdTe2: no products of lower energy found
HfSe2 + Gd2Se3: no products of lower energy found
MgF2 + NbF5: no products of lower energy found
FeCl2 + Bi: no products of lower energy found
Tb2Te3 + 3 Ba = 2 Tb + 3 BaTe   -4.45 ± 0.3 eV
Ag2S + ZrS2 = 2 Ag + ZrS3   -0.15 ± 0.2 eV
ReO2 + Ag: no products of lower energy found
LuI3 + Pm = Lu + PmI3   -0.45 ± 0.1 eV
TcBr4 + OsBr4: no products of lower energy found